## Crystal structures of MnNCl3 (calculated, machine-learned potential, ±3 kJ/mol)

a) P2_12_12_1, 108.4 Å³ per formula unit, relative energy 0.0 kJ/mol; a = 6.452 Å, b = 8.073 Å, c = 8.329 Å
   Mn: 1 N at 2.09 Å, 5 Cl at 2.40–3.15 Å
   N: 2 Cl at 1.75 Å, 1 Mn at 2.09 Å
   Cl: 1 to 2 Mn at 2.40–3.15 Å, 0 to 1 N at 1.75 Å
b) P1, 114.2 Å³ per formula unit, relative energy 184.1 kJ/mol; a = 6.652 Å, b = 6.661 Å, c = 10.447 Å, α = 90.9 °, β = 91.0 °, γ = 99.2 °
   Mn: 5 Cl at 2.17–2.51 Å
   Cl: 1 to 2 Mn at 2.17–2.51 Å
c) Pm-3m, 105.4 Å³ per formula unit, relative energy 197.5 kJ/mol; a = 4.724 Å
   Mn: 6 Cl at 2.36 Å
   Cl: 2 Mn at 2.36 Å


## Relaxed crystal structure (±3 kJ/mol per atom)

Si3NCl9
Space group P1 (No. 1), 26 atoms in the conventional cell
Cell: a = 6.275 Å, b = 8.390 Å, c = 13.734 Å, α = 94.44 °, β = 97.94 °, γ = 110.36 °
Si ×1 at 0.9592 0.1139 0.8323
Si ×1 at 0.1695 0.9401 0.2489
Si ×1 at 0.7813 0.6230 0.1416
Si ×1 at 0.2405 0.4676 0.7924
Si ×1 at 0.8648 0.2245 0.6327
Si ×1 at 0.9844 0.6332 0.3551
N ×1 at 0.0160 0.2712 0.7538
N ×1 at 0.9819 0.7306 0.2478
Cl ×1 at 0.5446 0.4379 0.8320
Cl ×1 at 0.4534 0.5550 0.1656
Cl ×1 at 0.1726 0.2000 0.9648
Cl ×1 at 0.8102 0.7780 0.0349
Cl ×1 at 0.7123 0.3941 0.6001
Cl ×1 at 0.2883 0.6056 0.3997
Cl ×1 at 0.6092 0.9917 0.6136
Cl ×1 at 0.3855 0.0214 0.3808
Cl ×1 at 0.6353 0.0452 0.8619
Cl ×1 at 0.3696 0.9586 0.1439
Cl ×1 at 0.2793 0.6128 0.6808
Cl ×1 at 0.7415 0.3950 0.3303
Cl ×1 at 0.0103 0.9053 0.7726
Cl ×1 at 0.9970 0.1021 0.2329
Cl ×1 at 0.1753 0.5987 0.9067
Cl ×1 at 0.8349 0.4112 0.0890
Cl ×1 at 0.0743 0.2169 0.5350
Cl ×1 at 0.9112 0.7670 0.4660
Volume 332.6 Å³ per formula unit, formation energy -1790 kJ/mol